## Relaxed crystal structures (calculated, ±3 kJ/mol per atom)

### Ge2P2SO12
Space group P1 (No. 1), 34 atoms in the conventional cell
Cell: a = 7.953 Å, b = 7.979 Å, c = 8.472 Å, α = 61.95 °, β = 62.07 °, γ = 60.14 °
Ge ×1 at 0.6464 0.6501 0.0556; neighbours 6 O at 1.82–1.92 Å
Ge ×1 at 0.1404 0.1457 0.5753; neighbours 6 O at 1.81–1.92 Å
Ge ×1 at 0.3418 0.3506 0.9435; neighbours 6 O at 1.80–1.98 Å
Ge ×1 at 0.8648 0.8664 0.4234; neighbours 6 O at 1.79–1.99 Å
P ×1 at 0.0349 0.7536 0.7509; neighbours 4 O at 1.52 Å
P ×1 at 0.4619 0.0335 0.7546; neighbours 4 O at 1.52–1.54 Å
P ×1 at 0.2498 0.5379 0.2466; neighbours 4 O at 1.52 Å
P ×1 at 0.9626 0.2525 0.2486; neighbours 4 O at 1.52 Å
S ×1 at 0.7500 0.4615 0.7508; neighbours 4 O at 1.46–1.47 Å
S ×1 at 0.5405 0.9646 0.2490; neighbours 4 O at 1.46 Å
O ×1 at 0.8296 0.7826 0.9050; neighbours 1 P at 1.53 Å, 1 Ge at 1.84 Å
O ×1 at 0.7832 0.4775 0.8995; neighbours 1 S at 1.47 Å, 1 Ge at 1.92 Å
O ×1 at 0.4745 0.8321 0.9148; neighbours 1 P at 1.53 Å, 1 Ge at 1.82 Å
O ×1 at 0.1998 0.3755 0.4313; neighbours 1 P at 1.52 Å, 1 Ge at 1.81 Å
O ×1 at 0.3869 0.9903 0.4267; neighbours 1 S at 1.46 Å, 1 Ge at 1.92 Å
O ×1 at 0.9915 0.2008 0.4333; neighbours 1 P at 1.52 Å, 1 Ge at 1.83 Å
O ×1 at 0.1690 0.2132 0.0955; neighbours 1 P at 1.53 Å, 1 Ge at 1.81 Å
O ×1 at 0.2287 0.5142 0.0886; neighbours 1 P at 1.53 Å, 1 Ge at 1.82 Å
O ×1 at 0.5285 0.1591 0.0976; neighbours 1 S at 1.47 Å, 1 Ge at 1.98 Å
O ×1 at 0.8020 0.6120 0.5710; neighbours 1 S at 1.46 Å, 1 Ge at 1.99 Å
O ×1 at 0.6245 0.9956 0.5734; neighbours 1 P at 1.52 Å, 1 Ge at 1.82 Å
O ×1 at 0.0131 0.7979 0.5650; neighbours 1 P at 1.52 Å, 1 Ge at 1.79 Å
O ×1 at 0.8177 0.4720 0.1989; neighbours 1 P at 1.52 Å, 1 Ge at 1.83 Å
O ×1 at 0.4667 0.5170 0.2076; neighbours 1 P at 1.53 Å, 1 Ge at 1.82 Å
O ×1 at 0.5085 0.8246 0.2088; neighbours 1 S at 1.47 Å, 1 Ge at 1.92 Å
O ×1 at 0.8817 0.2563 0.7390; neighbours 1 S at 1.46 Å, 1 Ge at 1.90 Å
O ×1 at 0.2529 0.1227 0.7321; neighbours 1 P at 1.52 Å, 1 Ge at 1.82 Å
O ×1 at 0.1195 0.8995 0.7286; neighbours 1 P at 1.52 Å, 1 Ge at 1.82 Å
O ×1 at 0.1864 0.5363 0.7920; neighbours 1 P at 1.53 Å, 1 Ge at 1.80 Å
O ×1 at 0.5386 0.4882 0.7954; neighbours 1 S at 1.46 Å, 1 Ge at 1.95 Å
O ×1 at 0.4906 0.1837 0.7965; neighbours 1 P at 1.54 Å, 1 Ge at 1.83 Å
O ×1 at 0.0989 0.7460 0.2640; neighbours 1 P at 1.52 Å, 1 Ge at 1.82 Å
O ×1 at 0.7429 0.8728 0.2699; neighbours 1 S at 1.46 Å, 1 Ge at 1.92 Å
O ×1 at 0.8715 0.1136 0.2671; neighbours 1 P at 1.52 Å, 1 Ge at 1.80 Å
Volume 195.9 Å³ per formula unit, formation energy -3348 kJ/mol

### ScGePS2O12
Space group Cc (No. 9), 204 atoms in the conventional cell
Cell: a = 14.549 Å, b = 8.334 Å, c = 21.669 Å, β = 90.16 °
Sc ×4 at 0.5033 0.5125 0.6374; neighbours 6 O at 1.97–2.10 Å
Sc ×4 at 0.6710 0.0103 0.3038; neighbours 6 O at 1.96–2.14 Å
Sc ×4 at 0.8302 0.5052 0.9727; neighbours 6 O at 1.96–2.15 Å
Ge ×4 at 0.9968 0.9981 0.3518; neighbours 6 O at 1.79–1.94 Å
Ge ×4 at 0.6608 0.9982 0.0190; neighbours 6 O at 1.79–1.95 Å
Ge ×4 at 0.8270 0.5179 0.6860; neighbours 6 O at 1.78–1.95 Å
P ×4 at 0.8720 0.8360 0.7516; neighbours 4 O at 1.49–1.56 Å
P ×4 at 0.6483 0.2761 0.4163; neighbours 4 O at 1.50–1.56 Å
P ×4 at 0.7005 0.3227 0.0857; neighbours 4 O at 1.49–1.56 Å
S ×4 at 0.9820 0.2841 0.7492; neighbours 4 O at 1.45–1.49 Å
S ×4 at 0.6480 0.3851 0.7481; neighbours 4 O at 1.44–1.49 Å
S ×4 at 0.5344 0.8290 0.4196; neighbours 4 O at 1.43–1.50 Å
S ×4 at 0.8149 0.8793 0.4140; neighbours 4 O at 1.44–1.48 Å
S ×4 at 0.8155 0.7685 0.0853; neighbours 4 O at 1.45–1.49 Å
S ×4 at 0.9823 0.3734 0.0795; neighbours 4 O at 1.44–1.49 Å
O ×4 at 0.5297 0.6969 0.7012; neighbours 1 S at 1.45 Å, 1 Sc at 2.10 Å
O ×4 at 0.9236 0.9161 0.7009; neighbours 1 P at 1.49 Å, 1 Sc at 1.97 Å
O ×4 at 0.6081 0.4027 0.6875; neighbours 1 S at 1.44 Å, 1 Sc at 2.08 Å
O ×4 at 0.9523 0.8240 0.3003; neighbours 1 S at 1.49 Å, 1 Ge at 1.94 Å
O ×4 at 0.5994 0.5216 0.2966; neighbours 1 S at 1.49 Å, 1 Ge at 1.93 Å
O ×4 at 0.9264 0.1447 0.3133; neighbours 1 P at 1.56 Å, 1 Ge at 1.80 Å
O ×4 at 0.6868 0.1883 0.3617; neighbours 1 P at 1.50 Å, 1 Sc at 1.96 Å
O ×4 at 0.5789 0.9229 0.3730; neighbours 1 S at 1.43 Å, 1 Sc at 2.14 Å
O ×4 at 0.7656 0.8823 0.3561; neighbours 1 S at 1.44 Å, 1 Sc at 2.08 Å
O ×4 at 0.6204 0.8406 0.9692; neighbours 1 P at 1.56 Å, 1 Ge at 1.80 Å
O ×4 at 0.7639 0.0419 0.9645; neighbours 1 S at 1.48 Å, 1 Ge at 1.95 Å
O ×4 at 0.5828 0.1527 0.9805; neighbours 1 S at 1.50 Å, 1 Ge at 1.91 Å
O ×4 at 0.8627 0.6883 0.0352; neighbours 1 S at 1.45 Å, 1 Sc at 2.09 Å
O ×4 at 0.7527 0.4134 0.0377; neighbours 1 P at 1.49 Å, 1 Sc at 1.96 Å
O ×4 at 0.9396 0.3956 0.0203; neighbours 1 S at 1.44 Å, 1 Sc at 2.10 Å
O ×4 at 0.7857 0.3467 0.6340; neighbours 1 S at 1.49 Å, 1 Ge at 1.91 Å
O ×4 at 0.9304 0.5519 0.6308; neighbours 1 S at 1.48 Å, 1 Ge at 1.95 Å
O ×4 at 0.7500 0.6577 0.6494; neighbours 1 P at 1.56 Å, 1 Ge at 1.80 Å
O ×4 at 0.8758 0.1099 0.6106; neighbours 1 S at 1.45 Å, 1 Sc at 2.10 Å
O ×4 at 0.9969 0.7966 0.5898; neighbours 1 S at 1.45 Å, 1 Sc at 2.08 Å
O ×4 at 0.6015 0.6249 0.5889; neighbours 1 P at 1.51 Å, 1 Sc at 2.01 Å
O ×4 at 0.5562 0.3540 0.3985; neighbours 1 P at 1.54 Å, 1 Ge at 1.79 Å
O ×4 at 0.5454 0.6548 0.4064; neighbours 1 S at 1.49 Å, 1 Ge at 1.90 Å
O ×4 at 0.9004 0.9746 0.4102; neighbours 1 S at 1.48 Å, 1 Ge at 1.90 Å
O ×4 at 0.5411 0.0884 0.2716; neighbours 1 S at 1.45 Å, 1 Sc at 2.12 Å
O ×4 at 0.6512 0.7832 0.2640; neighbours 1 S at 1.45 Å, 1 Sc at 2.10 Å
O ×4 at 0.7751 0.1003 0.2557; neighbours 1 P at 1.51 Å, 1 Sc at 1.99 Å
O ×4 at 0.7285 0.8368 0.0635; neighbours 1 S at 1.47 Å, 1 Ge at 1.92 Å
O ×4 at 0.7078 0.1405 0.0724; neighbours 1 P at 1.55 Å, 1 Ge at 1.79 Å
O ×4 at 0.5716 0.9604 0.0807; neighbours 1 S at 1.49 Å, 1 Ge at 1.89 Å
O ×4 at 0.7179 0.6031 0.9381; neighbours 1 P at 1.50 Å, 1 Sc at 1.97 Å
O ×4 at 0.8361 0.2866 0.9279; neighbours 1 S at 1.45 Å, 1 Sc at 2.07 Å
O ×4 at 0.9382 0.6288 0.9248; neighbours 1 S at 1.45 Å, 1 Sc at 2.15 Å
O ×4 at 0.8952 0.3479 0.7246; neighbours 1 S at 1.47 Å, 1 Ge at 1.92 Å
O ×4 at 0.8735 0.6517 0.7422; neighbours 1 P at 1.55 Å, 1 Ge at 1.78 Å
O ×4 at 0.7414 0.4560 0.7479; neighbours 1 S at 1.48 Å, 1 Ge at 1.90 Å
Volume 218.9 Å³ per formula unit, formation energy -3543 kJ/mol

### ZnGe3P2S4O24
Space group P1 (No. 1), 102 atoms in the conventional cell
Cell: a = 8.003 Å, b = 8.003 Å, c = 21.514 Å, α = 89.64 °, β = 89.62 °, γ = 60.18 °
Zn: neighbours 6 O at 1.92–2.12 Å
Ge: neighbours 6 O at 1.77–1.97 Å
P: neighbours 4 O at 1.47–1.55 Å
S: neighbours 4 O at 1.42–1.52 Å
O: neighbours 0 to 1 S at 1.42–1.52 Å, 0 to 1 Zn at 1.92–2.12 Å, 0 to 1 Ge at 1.77–1.97 Å, 0 to 1 P at 1.47–1.55 Å
Volume 398.5 Å³ per formula unit, formation energy -5925 kJ/mol